# Relaxed crystal structure (calculated, from a machine-learned potential, ±0.05 eV/atom)

### CuH2N2Cl4
Space group P2_1/c (No. 14), 18 atoms in the conventional cell
Cell: a = 5.494 Å, b = 7.798 Å, c = 8.776 Å, β = 94.81 °
Cu ×2; neighbours 2 N at 1.96 Å, 2 Cl at 2.13 Å
H ×4; neighbours 1 Cl at 1.30 Å
N ×4; neighbours 1 Cu at 1.96 Å
Cl ×4; neighbours 1 H at 1.30 Å
Cl ×4; neighbours 1 Cu at 2.13 Å
Volume 187.3 Å³ per formula unit, formation energy 0.613 eV/atom